# Relaxed crystal structures (calculated, ±5 kJ/mol per atom)

### Na3CoMo6O32
Space group P1 (No. 1), 42 atoms in the conventional cell
Cell: a = 6.114 Å, b = 11.142 Å, c = 11.216 Å, α = 116.23 °, β = 97.44 °, γ = 100.78 °
Na ×1 at 0.5947 0.6247 0.4298; neighbours 6 O at 2.28–2.57 Å
Na ×1 at 0.3743 0.3772 0.5721; neighbours 7 O at 2.28–2.68 Å
Na ×1 at 0.4948 0.5129 0.0079; neighbours 6 O at 2.35–2.40 Å
Co ×1 at 0.0079 0.0041 0.9871; neighbours 6 O at 1.69–1.89 Å
Mo ×1 at 0.6569 0.6864 0.8027; neighbours 6 O at 1.71–2.56 Å
Mo ×1 at 0.3370 0.3191 0.2020; neighbours 6 O at 1.72–2.34 Å
Mo ×1 at 0.5483 0.9408 0.7440; neighbours 6 O at 1.68–2.64 Å
Mo ×1 at 0.4441 0.0729 0.2604; neighbours 6 O at 1.68–2.40 Å
Mo ×1 at 0.9145 0.2685 0.9369; neighbours 6 O at 1.70–2.34 Å
Mo ×1 at 0.0856 0.7684 0.0821; neighbours 6 O at 1.71–2.31 Å
O ×1 at 0.9402 0.8956 0.8161; neighbours 1 Co at 1.69 Å, 2 Mo at 2.56–2.64 Å
O ×1 at 0.1013 0.1130 0.1738; neighbours 1 Co at 1.84 Å, 2 Mo at 2.34–2.40 Å
O ×1 at 0.8293 0.8558 0.0029; neighbours 1 Co at 1.89 Å, 2 Mo at 2.15–2.27 Å
O ×1 at 0.1808 0.1616 0.9868; neighbours 1 Co at 1.87 Å, 2 Mo at 2.20–2.34 Å
O ×1 at 0.7576 0.0715 0.9527; neighbours 1 Co at 1.89 Å, 2 Mo at 2.18–2.32 Å
O ×1 at 0.2507 0.9500 0.0457; neighbours 1 Co at 1.85 Å, 2 Mo at 2.19–2.31 Å
O ×1 at 0.4775 0.8071 0.8059; neighbours 2 Mo at 1.88–1.91 Å
O ×1 at 0.5332 0.2117 0.2004; neighbours 2 Mo at 1.84–1.96 Å
O ×1 at 0.9581 0.6885 0.8786; neighbours 2 Mo at 1.92–2.02 Å
O ×1 at 0.0372 0.3298 0.1248; neighbours 2 Mo at 1.90–1.97 Å
O ×1 at 0.7980 0.0939 0.7711; neighbours 2 Mo at 1.92–1.94 Å
O ×1 at 0.2113 0.9239 0.2536; neighbours 2 Mo at 1.86–1.94 Å
O ×1 at 0.6599 0.6079 0.6319; neighbours 1 Mo at 1.72 Å, 2 Na at 2.35–2.57 Å
O ×1 at 0.3254 0.3991 0.3717; neighbours 1 Mo at 1.73 Å, 2 Na at 2.35–2.49 Å
O ×1 at 0.4815 0.5574 0.8180; neighbours 1 Mo at 1.71 Å, 2 Na at 2.39–2.49 Å
O ×1 at 0.5043 0.4515 0.1861; neighbours 1 Mo at 1.72 Å, 2 Na at 2.38–2.46 Å
O ×1 at 0.5406 0.8312 0.5763; neighbours 1 Mo at 1.72 Å, 1 Na at 2.28 Å
O ×1 at 0.4828 0.1895 0.4307; neighbours 1 Mo at 1.72 Å, 1 Na at 2.28 Å
O ×1 at 0.3148 0.0002 0.7432; neighbours 1 Mo at 1.68 Å
O ×1 at 0.6725 0.0081 0.2459; neighbours 1 Mo at 1.68 Å
O ×1 at 0.6881 0.3387 0.9422; neighbours 1 Mo at 1.71 Å, 1 Na at 2.35 Å
O ×1 at 0.2980 0.6859 0.0631; neighbours 1 Mo at 1.71 Å, 1 Na at 2.36 Å
O ×1 at 0.1161 0.3578 0.8920; neighbours 1 Mo at 1.70 Å, 1 Na at 2.40 Å
O ×1 at 0.8687 0.6730 0.1129; neighbours 1 Mo at 1.71 Å, 1 Na at 2.39 Å
O ×1 at 0.9839 0.1997 0.5439; neighbours 1 O at 1.21 Å, 1 Na at 2.68 Å
O ×1 at 0.0207 0.7038 0.4360; neighbours 1 O at 1.21 Å, 1 Na at 2.57 Å
O ×1 at 0.0256 0.4797 0.5637; neighbours 1 O at 1.21 Å, 1 Na at 2.61 Å
O ×1 at 0.8960 0.4330 0.4533; neighbours 1 O at 1.21 Å
O ×1 at 0.0807 0.8130 0.4351; neighbours 1 O at 1.21 Å
O ×1 at 0.9629 0.0806 0.5192; neighbours 1 O at 1.21 Å
O ×1 at 0.5725 0.7868 0.3246; neighbours 1 Na at 2.57 Å
O ×1 at 0.4720 0.2256 0.6725; neighbours 1 Na at 2.52 Å
Volume 653.5 Å³ per formula unit, formation energy -4642 kJ/mol

### NdMo2Co10
Space group Immm (No. 71), 26 atoms in the conventional cell
Cell: a = 4.678 Å, b = 8.457 Å, c = 8.484 Å
Nd ×2 at 0.5000 0.5000 0.5000; neighbours 18 Co at 2.97–3.22 Å, 2 Mo at 3.05 Å, 2 Nd at 4.68 Å
Co ×4 at 0.0000 0.5000 0.2849; neighbours 8 Co at 2.43–2.64 Å, 2 Mo at 2.69 Å, 2 Nd at 2.97 Å
Co ×4 at 0.5000 0.2247 0.0000; neighbours 8 Co at 2.43–2.63 Å, 2 Mo at 2.60 Å, 2 Nd at 3.01 Å
Co ×8 at 0.7500 0.2500 0.2500; neighbours 8 Co at 2.34–2.59 Å, 2 Mo at 2.60 Å, 2 Nd at 3.22 Å
Co ×4 at 0.5000 0.5000 0.8601; neighbours 9 Co at 2.37–2.64 Å, 4 Mo at 2.88 Å, 1 Nd at 3.06 Å
Mo ×4 at 0.0000 0.6398 0.0000; neighbours 1 Mo at 2.36 Å, 12 Co at 2.60–2.88 Å, 1 Nd at 3.05 Å
Volume 167.8 Å³ per formula unit, formation energy -5 kJ/mol

### CoMoO4
Space group C2/m (No. 12), 48 atoms in the conventional cell
Cell: a = 9.674 Å, b = 8.822 Å, c = 7.666 Å, β = 114.16 °
Co ×4 at 0.1900 0.5000 0.3443; neighbours 6 O at 2.01–2.17 Å
Co ×4 at 0.0000 0.6906 0.0000; neighbours 6 O at 2.00–2.16 Å
Mo ×4 at 0.7856 0.5000 0.1393; neighbours 6 O at 1.73–2.28 Å
Mo ×4 at 0.0000 0.2866 0.5000; neighbours 6 O at 1.73–2.30 Å
O ×8 at 0.6655 0.3457 0.0827; neighbours 1 Mo at 1.73 Å, 1 Co at 2.00 Å
O ×8 at 0.0046 0.6503 0.7400; neighbours 2 Mo at 1.90–2.28 Å, 2 Co at 2.04–2.17 Å
O ×8 at 0.8456 0.8334 0.4251; neighbours 1 Mo at 1.73 Å, 1 Co at 2.01 Å
O ×4 at 0.8505 0.5000 0.4148; neighbours 3 Mo at 1.94–2.30 Å, 1 Co at 2.04 Å
O ×4 at 0.1522 0.5000 0.0629; neighbours 1 Mo at 1.88 Å, 3 Co at 2.04–2.16 Å
Volume 74.6 Å³ per formula unit, formation energy -1037 kJ/mol

### CoMoO3
Space group Cm (No. 8), 10 atoms in the conventional cell
Cell: a = 5.618 Å, b = 5.486 Å, c = 3.926 Å, β = 92.40 °
Co ×2 at 0.6177 0.5000 0.8802; neighbours 3 O at 2.03 Å, 1 Mo at 2.52 Å
Mo ×2 at 0.9801 0.5000 0.5215; neighbours 6 O at 1.92–2.01 Å, 1 Co at 2.52 Å
O ×4 at 0.2199 0.7499 0.5342; neighbours 2 Mo at 1.92–2.01 Å, 1 Co at 2.03 Å
O ×2 at 0.9676 0.5000 0.0306; neighbours 2 Mo at 1.93–2.00 Å, 1 Co at 2.03 Å
Volume 60.4 Å³ per formula unit, formation energy -620 kJ/mol

### Co4Mo4O19
Space group P1 (No. 1), 27 atoms in the conventional cell
Cell: a = 6.556 Å, b = 6.785 Å, c = 9.051 Å, α = 78.68 °, β = 82.40 °, γ = 75.17 °
Co ×1 at 0.8139 0.3563 0.3088; neighbours 6 O at 1.61–2.19 Å
Co ×1 at 0.1895 0.6397 0.6961; neighbours 6 O at 1.61–2.20 Å
Co ×1 at 0.8091 0.1746 0.0010; neighbours 6 O at 1.69–2.26 Å
Co ×1 at 0.1871 0.8287 0.9712; neighbours 6 O at 1.89–1.91 Å
Mo ×1 at 0.7519 0.6992 0.9425; neighbours 4 O at 1.72–1.83 Å
Mo ×1 at 0.2438 0.2962 0.0612; neighbours 4 O at 1.71–1.83 Å
Mo ×1 at 0.9860 0.8112 0.3127; neighbours 4 O at 1.73–1.81 Å
Mo ×1 at 0.1182 0.1605 0.6235; neighbours 5 O at 1.69–2.44 Å
O ×1 at 0.8638 0.6740 0.7626; neighbours 1 Mo at 1.72 Å, 1 Co at 2.11 Å
O ×1 at 0.1241 0.3219 0.2409; neighbours 1 Mo at 1.73 Å, 1 Co at 2.01 Å
O ×1 at 0.0791 0.7774 0.4884; neighbours 1 Mo at 1.73 Å, 1 Co at 2.06 Å
O ×1 at 0.9029 0.2437 0.5113; neighbours 1 Mo at 1.76 Å, 1 Co at 1.95 Å
O ×1 at 0.2130 0.7484 0.1812; neighbours 1 Mo at 1.79 Å, 1 Co at 1.89 Å
O ×1 at 0.8164 0.2299 0.8101; neighbours 1 Co at 1.69 Å, 1 Mo at 2.44 Å
O ×1 at 0.7977 0.4506 0.0637; neighbours 1 Mo at 1.80 Å, 2 Co at 2.04–2.19 Å
O ×1 at 0.2108 0.5525 0.9420; neighbours 1 Mo at 1.83 Å, 2 Co at 1.91–2.20 Å
O ×1 at 0.8197 0.6433 0.3195; neighbours 1 Mo at 1.76 Å, 1 Co at 1.98 Å
O ×1 at 0.1819 0.3659 0.6891; neighbours 1 Mo at 1.78 Å, 1 Co at 1.88 Å
O ×1 at 0.8518 0.0776 0.2501; neighbours 1 Mo at 1.81 Å, 2 Co at 2.01–2.26 Å
O ×1 at 0.1494 0.8992 0.7627; neighbours 2 Co at 1.89–1.92 Å, 1 Mo at 1.94 Å
O ×1 at 0.8884 0.8595 0.0154; neighbours 1 Mo at 1.83 Å, 2 Co at 1.91–2.05 Å
O ×1 at 0.1407 0.1112 0.9920; neighbours 1 Mo at 1.81 Å, 2 Co at 1.91–2.10 Å
O ×1 at 0.5622 0.3929 0.3492; neighbours 1 Co at 1.61 Å
O ×1 at 0.4394 0.6130 0.6467; neighbours 1 Co at 1.61 Å
O ×1 at 0.4812 0.8097 0.9373; neighbours 1 Mo at 1.74 Å, 1 Co at 1.89 Å
O ×1 at 0.5083 0.1894 0.0787; neighbours 1 Mo at 1.71 Å, 1 Co at 1.99 Å
O ×1 at 0.3267 0.0875 0.4990; neighbours 1 Mo at 1.69 Å
Volume 380.2 Å³ per formula unit, formation energy -3713 kJ/mol

### Co4Mo3O12
Space group Pna2_1 (No. 33), 76 atoms in the conventional cell
Cell: a = 5.082 Å, b = 17.187 Å, c = 10.508 Å
Co ×4 at 0.6026 0.7504 0.2528; neighbours 6 O at 2.02–2.09 Å, 2 Co at 2.54 Å
Co ×4 at 0.7613 0.3060 0.2546; neighbours 6 O at 2.00–2.21 Å
Co ×4 at 0.7413 0.4831 0.0689; neighbours 6 O at 2.01–2.15 Å
Co ×4 at 0.2571 0.5342 0.9259; neighbours 6 O at 1.98–2.16 Å
Mo ×4 at 0.7773 0.9442 0.2516; neighbours 4 O at 1.77–1.81 Å
Mo ×4 at 0.7878 0.6543 0.5313; neighbours 4 O at 1.77–1.79 Å
Mo ×4 at 0.2127 0.3285 0.4650; neighbours 5 O at 1.78–2.23 Å
O ×4 at 0.8533 0.7048 0.1223; neighbours 1 Mo at 1.78 Å, 2 Co at 2.02 Å
O ×4 at 0.1417 0.2931 0.8905; neighbours 1 Mo at 1.77 Å, 2 Co at 2.04–2.08 Å
O ×4 at 0.5830 0.9615 0.1136; neighbours 1 Mo at 1.78 Å, 2 Co at 2.04–2.16 Å
O ×4 at 0.4256 0.0378 0.8874; neighbours 1 Mo at 1.79 Å, 2 Co at 2.13–2.15 Å
O ×4 at 0.5599 0.4923 0.2472; neighbours 1 Mo at 1.81 Å, 2 Co at 2.09–2.14 Å
O ×4 at 0.5923 0.7126 0.6365; neighbours 1 Mo at 1.79 Å, 2 Co at 2.16–2.21 Å
O ×4 at 0.4903 0.2713 0.3815; neighbours 2 Mo at 1.93–2.23 Å, 2 Co at 2.01–2.21 Å
O ×4 at 0.8633 0.8446 0.2551; neighbours 1 Mo at 1.77 Å, 2 Co at 2.04–2.09 Å
O ×4 at 0.5809 0.5813 0.9998; neighbours 1 Mo at 1.91 Å, 2 Co at 1.99–2.01 Å
O ×4 at 0.4143 0.4273 0.9909; neighbours 1 Mo at 1.79 Å, 2 Co at 2.09–2.12 Å
O ×4 at 0.5847 0.8755 0.6098; neighbours 1 Mo at 1.79 Å, 2 Co at 2.09 Å
O ×4 at 0.4650 0.1208 0.3650; neighbours 1 Mo at 1.86 Å, 2 Co at 1.98–2.00 Å
Volume 229.5 Å³ per formula unit, formation energy -3001 kJ/mol


# MoCo polymorphs (±1.3 kJ/mol)

1) P-6m2, 26.3 Å³ per formula unit, relative energy 44.8 kJ/mol; a = 2.682 Å, c = 4.231 Å
   Co: 6 Mo at 2.62 Å, 6 Co at 2.68 Å
   Mo: 6 Co at 2.62 Å, 6 Mo at 2.68 Å

2) Pm-3m, 26.8 Å³ per formula unit, relative energy 49.3 kJ/mol; a = 2.992 Å
   Co: 8 Mo at 2.59 Å, 6 Co at 2.99 Å
   Mo: 8 Co at 2.59 Å, 6 Mo at 2.99 Å

3) R-3m, 25.7 Å³ per formula unit, relative energy 0.0 kJ/mol; a = 4.758 Å, c = 51.050 Å
   Co: 4 to 6 Co at 2.34–2.42 Å, 6 to 8 Mo at 2.46–2.89 Å
   Mo: 4 to 9 Mo at 2.48–3.04 Å, 6 to 12 Co at 2.46–2.89 Å


# MoCoP2 polymorphs (±7 meV/atom)

1) P6_3/mmc, 52.3 Å³ per formula unit, relative energy 144 meV/atom; a = 3.276 Å, c = 11.257 Å
   Co (0.000, 0.000, 0.750): 6 P at 2.26 Å, 2 Mo at 2.81 Å, 6 Co at 3.28 Å
   Mo (0.000, 0.000, 0.500): 6 P at 2.47 Å, 2 Co at 2.81 Å, 6 Mo at 3.28 Å
   P (0.667, 0.333, 0.640): 3 Co at 2.26 Å, 3 Mo at 2.47 Å, 1 P at 2.47 Å
2) P6_3/mmc, 52.3 Å³ per formula unit, relative energy 0 meV/atom; a = 3.292 Å, c = 11.148 Å
   Co (0.000, 0.000, 0.000): 6 P at 2.26 Å, 2 Mo at 2.79 Å, 6 Co at 3.29 Å
   Mo (0.000, 0.000, 0.250): 6 P at 2.46 Å, 2 Co at 2.79 Å, 6 Mo at 3.29 Å
   P (0.333, 0.667, 0.110): 3 Co at 2.26 Å, 3 Mo at 2.46 Å